# Lowest-energy products of mixtures of solids, 0 K (calculated)

AgBr + Cs = Ag + CsBr
Formation energies (eV): AgBr -0.974; Cs 0.000; Ag 0.000; CsBr -4.146.
ΔE = 1×(0.000) + 1×(-4.146) − 1×(-0.974) − 1×(0.000) ≈ -3.17 ± 0.06 eV

HgSe + Rh2Se3: no products of lower energy found

BaS + Pr2S3: no products of lower energy found

CoBr2 + ZnBr2: no products of lower energy found

# Bond lengths by coordination number

- Ag–Br: neighbours 4, average length, median 2.69 Å, average length, middle 80% 2.67–3.11 Å, crystals 5, example AgMo6Br13
- Ag–Br: neighbours 5, average length, median 2.81 Å, average length, middle 80% 2.70–2.81 Å, crystals 7, example AgPbBrO
- Ag–Br: neighbours 6, average length, median 2.78 Å, average length, middle 80% 2.68–2.85 Å, crystals 58, example AgAsBr4

# Crystal structures (±0.05 eV/atom)

K2AgGaBr6
Space group Fm-3m (No. 225), 40 atoms in the conventional cell
Cell: a = 10.562 Å
K ×8 at 0.2500 0.2500 0.7500; neighbours 12 Br at 3.74 Å
Ga ×4 at 0.0000 0.0000 0.0000; neighbours 6 Br at 2.51 Å
Ag ×4 at 0.5000 0.0000 0.0000; neighbours 6 Br at 2.77 Å
Br ×24 at 0.2379 0.0000 0.0000; neighbours 1 Ga at 2.51 Å, 1 Ag at 2.77 Å, 4 K at 3.74 Å
Volume 294.6 Å³ per formula unit, formation energy -1.221 eV/atom

Na7La2Ti2Si3P3O24
Space group P1 (No. 1), 123 atoms in the conventional cell
Cell: a = 8.904 Å, b = 9.070 Å, c = 21.866 Å, α = 89.88 °, β = 89.88 °, γ = 60.62 °
Na: neighbours 6 to 8 O at 2.16–3.03 Å
La: neighbours 7 to 8 O at 2.26–3.33 Å
Ti: neighbours 6 O at 1.84–2.22 Å
Si: neighbours 4 O at 1.58–1.68 Å
P: neighbours 4 O at 1.51–1.58 Å
O: neighbours 0 to 1 P at 1.51–1.58 Å, 0 to 1 Ti at 1.84–2.22 Å, 0 to 3 Na at 2.16–3.03 Å, 0 to 1 Si at 1.58–1.68 Å, 0 to 2 La at 2.26–3.33 Å
Volume 513.0 Å³ per formula unit, formation energy -2.927 eV/atom

SmYAl2
Space group Fm-3m (No. 225), 16 atoms in the conventional cell
Cell: a = 7.215 Å
Sm ×4 at 0.5000 0.5000 0.5000; neighbours 8 Al at 3.12 Å, 6 Y at 3.61 Å
Y ×4 at 0.5000 0.0000 0.5000; neighbours 8 Al at 3.12 Å, 6 Sm at 3.61 Å
Al ×8 at 0.2500 0.2500 0.7500; neighbours 4 Y at 3.12 Å, 4 Sm at 3.12 Å
Volume 93.9 Å³ per formula unit, formation energy -0.455 eV/atom

# Crystal structures (±0.7 kcal/mol per atom)

Ag3SBr
Space group Fmm2 (No. 42), 40 atoms in the conventional cell
Cell: a = 9.156 Å, b = 9.712 Å, c = 9.802 Å
Ag ×8 at 0.7500 0.7500 0.5659
Ag ×8 at 0.8094 0.5000 0.7685
Ag ×4 at 0.5000 0.5000 0.5251
Ag ×4 at 0.5000 0.5000 0.8692
S ×8 at 0.2359 0.5000 0.5154
Br ×8 at 0.0000 0.2553 0.7598
Volume 109.0 Å³ per formula unit, formation energy -27 kcal/mol

Ag9Te4Br3
Space group P1 (No. 1), 16 atoms in the conventional cell
Cell: a = 7.363 Å, b = 7.730 Å, c = 7.917 Å, α = 62.19 °, β = 87.89 °, γ = 87.76 °
Ag ×1 at 0.9975 0.2605 0.9366
Ag ×1 at 0.6103 0.3393 0.0282
Ag ×1 at 0.7277 0.6254 0.4100
Ag ×1 at 0.3933 0.6693 0.0359
Ag ×1 at 0.3754 0.0025 0.6696
Ag ×1 at 0.6273 0.9904 0.3929
Ag ×1 at 0.8659 0.3075 0.3389
Ag ×1 at 0.7545 0.7812 0.8050
Ag ×1 at 0.1120 0.8253 0.2804
Te ×1 at 0.7628 0.9668 0.0508
Te ×1 at 0.3409 0.0508 0.9954
Te ×1 at 0.4824 0.6344 0.6834
Te ×1 at 0.5007 0.3533 0.3719
Br ×1 at 0.0574 0.4602 0.5496
Br ×1 at 0.0374 0.9700 0.5393
Br ×1 at 0.0449 0.5468 0.0196
Volume 398.1 Å³ per formula unit, formation energy -67 kcal/mol